# Relaxed crystal structures (calculated, ±3 kJ/mol per atom)

### Na2Lu3Te4I3O12
Space group P2/c (No. 13), 48 atoms in the conventional cell
Cell: a = 9.123 Å, b = 5.502 Å, c = 16.546 Å, β = 90.08 °
Na ×4 at 0.3003 0.2629 0.0875; neighbours 4 O at 2.24–2.93 Å, 4 I at 3.25–3.36 Å
Lu ×2 at 0.0000 0.2443 0.2500; neighbours 8 O at 2.27–2.46 Å
Lu ×4 at 0.0007 0.2540 0.9157; neighbours 8 O at 2.27–2.43 Å
Te ×4 at 0.2500 0.2074 0.7328; neighbours 3 O at 1.88 Å
Te ×4 at 0.2466 0.2893 0.4341; neighbours 3 O at 1.88–1.90 Å
I ×2 at 0.5000 0.2622 0.2500; neighbours 2 Na at 3.25 Å
I ×4 at 0.4934 0.2424 0.9169; neighbours 3 Na at 3.31–3.36 Å
O ×4 at 0.1346 0.4568 0.6875; neighbours 1 Te at 1.88 Å, 2 Lu at 2.30–2.38 Å, 1 Na at 2.72 Å
O ×4 at 0.1291 0.0764 0.8143; neighbours 1 Te at 1.89 Å, 2 Lu at 2.27–2.37 Å
O ×4 at 0.1587 0.0091 0.1592; neighbours 1 Te at 1.90 Å, 1 Na at 2.24 Å, 2 Lu at 2.40–2.46 Å
O ×4 at 0.1281 0.0460 0.4790; neighbours 1 Te at 1.88 Å, 2 Lu at 2.27–2.39 Å, 1 Na at 2.93 Å
O ×4 at 0.1222 0.4182 0.3544; neighbours 1 Te at 1.88 Å, 2 Lu at 2.27–2.35 Å
O ×4 at 0.1547 0.4903 0.0066; neighbours 1 Te at 1.90 Å, 1 Na at 2.26 Å, 2 Lu at 2.38–2.43 Å
Volume 415.2 Å³ per formula unit, formation energy -4952 kJ/mol

### LuIO9
Space group P2_1/c (No. 14), 44 atoms in the conventional cell
Cell: a = 6.399 Å, b = 10.857 Å, c = 9.850 Å, β = 126.71 °
Lu ×4 at 0.2316 0.6060 0.4645; neighbours 9 O at 2.28–2.73 Å
I ×4 at 0.8507 0.8035 0.1523; neighbours 5 O at 1.80–1.87 Å
O ×4 at 0.6723 0.9454 0.1387; neighbours 1 I at 1.87 Å, 2 Lu at 2.28–2.33 Å
O ×4 at 0.9396 0.1736 0.3130; neighbours 1 I at 1.83 Å, 1 Lu at 2.37 Å
O ×4 at 0.4061 0.7604 0.6859; neighbours 1 Lu at 2.43 Å
O ×4 at 0.9530 0.7745 0.3655; neighbours 1 I at 1.81 Å, 1 Lu at 2.32 Å
O ×4 at 0.4188 0.4946 0.7656; neighbours 1 O at 1.28 Å, 1 Lu at 2.73 Å
O ×4 at 0.6544 0.5182 0.8918; neighbours 2 O at 1.24–1.28 Å
O ×4 at 0.4641 0.2403 0.5104; neighbours 1 I at 1.80 Å, 1 Lu at 2.46 Å
O ×4 at 0.0211 0.4091 0.4296; neighbours 1 I at 1.85 Å, 2 Lu at 2.40–2.44 Å
O ×4 at 0.2713 0.9708 0.4710; neighbours 1 O at 1.24 Å
Volume 137.1 Å³ per formula unit, formation energy -622 kJ/mol

### LuI3O10
Space group P2_1 (No. 4), 56 atoms in the conventional cell
Cell: a = 8.901 Å, b = 11.063 Å, c = 10.288 Å, β = 95.34 °
Lu ×2 at 0.1794 0.2851 0.1107; neighbours 7 O at 2.14–2.51 Å
Lu ×2 at 0.3175 0.6711 0.3946; neighbours 6 O at 2.11–2.45 Å
I ×2 at 0.5838 0.5846 0.1063; neighbours 3 O at 1.93–2.20 Å
I ×2 at 0.9353 0.3801 0.3933; neighbours 3 O at 1.92–2.21 Å, 1 I at 3.29 Å
I ×2 at 0.9904 0.0788 0.8872; neighbours 3 O at 1.81 Å
I ×2 at 0.5081 0.8996 0.6232; neighbours 3 O at 1.80–1.82 Å
I ×2 at 0.8476 0.5010 0.6689; neighbours 3 O at 1.86–2.25 Å, 2 I at 3.29–3.32 Å
I ×2 at 0.4944 0.5329 0.7430; neighbours 1 O at 2.01 Å, 1 I at 3.32 Å
O ×2 at 0.6984 0.3287 0.9947; neighbours 1 O at 1.21 Å
O ×2 at 0.8112 0.7030 0.3917; neighbours 1 O at 1.21 Å
O ×2 at 0.1584 0.1571 0.2643; neighbours 1 I at 1.86 Å, 1 Lu at 2.14 Å
O ×2 at 0.3672 0.0114 0.3994; neighbours 2 I at 1.98–2.01 Å
O ×2 at 0.2715 0.1309 0.0134; neighbours 1 I at 1.93 Å, 1 Lu at 2.18 Å
O ×2 at 0.1851 0.8278 0.4447; neighbours 2 I at 2.14–2.25 Å, 1 Lu at 2.18 Å
O ×2 at 0.9779 0.2146 0.9839; neighbours 1 I at 1.81 Å, 1 Lu at 2.26 Å
O ×2 at 0.5012 0.7635 0.5244; neighbours 1 I at 1.82 Å, 1 Lu at 2.26 Å
O ×2 at 0.0075 0.3776 0.2234; neighbours 1 I at 1.92 Å, 1 Lu at 2.25 Å
O ×2 at 0.4711 0.6093 0.2654; neighbours 1 I at 2.02 Å, 1 Lu at 2.11 Å
O ×2 at 0.3936 0.3464 0.2270; neighbours 1 I at 1.80 Å, 1 Lu at 2.26 Å
O ×2 at 0.1233 0.6303 0.2571; neighbours 1 I at 1.81 Å, 1 Lu at 2.18 Å
O ×2 at 0.3304 0.3436 0.9257; neighbours 1 O at 1.27 Å, 1 Lu at 2.51 Å
O ×2 at 0.1800 0.6236 0.5833; neighbours 1 O at 1.27 Å, 1 Lu at 2.45 Å
O ×2 at 0.1380 0.4834 0.0334; neighbours 1 I at 1.81 Å, 1 Lu at 2.35 Å
O ×2 at 0.3426 0.4769 0.4515; neighbours 1 I at 1.81 Å, 1 Lu at 2.23 Å
O ×2 at 0.6879 0.2661 0.0894; neighbours 1 O at 1.21 Å
O ×2 at 0.8380 0.7975 0.3401; neighbours 1 O at 1.21 Å
O ×2 at 0.5949 0.7798 0.1480; neighbours 1 O at 1.27 Å, 1 I at 2.20 Å
O ×2 at 0.8670 0.1954 0.3331; neighbours 1 O at 1.27 Å, 1 I at 2.21 Å
Volume 252.2 Å³ per formula unit, formation energy -914 kJ/mol

### LuSI
Space group Cm (No. 8), 6 atoms in the conventional cell
Cell: a = 6.964 Å, b = 4.020 Å, c = 6.410 Å, β = 90.28 °
Lu ×2 at 0.1670 0.5000 0.8784; neighbours 3 S at 2.59 Å, 3 I at 3.08 Å
S ×2 at 0.3345 0.0000 0.0590; neighbours 3 Lu at 2.59 Å
I ×2 at 0.4990 0.5000 0.5626; neighbours 3 Lu at 3.08 Å
Volume 89.7 Å³ per formula unit, formation energy -563 kJ/mol

* * *

# Relaxed crystal structure

### LuSeI
Space group P2_1/m (No. 11), 6 atoms in the conventional cell
Cell: a = 4.072 Å, b = 3.799 Å, c = 11.373 Å, β = 90.16 °
Lu ×2 at 0.2487 0.2500 0.8389; neighbours 5 Se at 2.89 Å, 2 I at 2.98 Å
Se ×2 at 0.2508 0.2500 0.0934; neighbours 5 Lu at 2.89 Å
I ×2 at 0.2475 0.7500 0.6369; neighbours 2 Lu at 2.98 Å
Volume 88.0 Å³ per formula unit, formation energy -526 kJ/mol